## Ternary oxides from Rh2O3 and oxides of the pnictogens (computed, ±10 kJ/mol)

| element | reaction | energy per formula unit of product (kJ/mol) |
| --- | --- | --- |
| P | P2O5 + Rh2O3 -> 2 RhPO4 | -61 |
| As | As2O5 + Rh2O3 -> 2 RhAsO4 | -25 |
| Sb | Sb2O5 + Rh2O3 -> 2 RhSbO4 | -70 |

## Ternary oxides from Sc2O3 and oxides of group 5 (±2 kcal/mol)

element  reaction                   energy per formula unit of product (kcal/mol)
V        V2O5 + Sc2O3 -> 2 ScVO4    -9
Nb       Nb2O5 + Sc2O3 -> 2 ScNbO4  -10
Ta       Ta2O5 + Sc2O3 -> 2 ScTaO4  -11

## Ternary oxides from Sm2O3 and oxides of the pnictogens (±10 kJ/mol)

| element | reaction | energy per formula unit of product (kJ/mol) |
| --- | --- | --- |
| P | P2O5 + Sm2O3 ⟶ 2 SmPO4 | -278 |
| As | As2O5 + Sm2O3 ⟶ 2 SmAsO4 | -200 |
| Sb | Sb2O5 + Sm2O3 ⟶ 2 SmSbO4 | -124 |

## Ternary oxides from Sm2O3 and oxides of group 5 (±2 kcal/mol)

| element | reaction | reaction energy per formula unit formed (kcal/mol) | change in volume (%) |
| --- | --- | --- | --- |
| V | V2O5 + Sm2O3 ⟶ 2 SmVO4 | −34 | −1.1 |
| Nb | Nb2O5 + Sm2O3 ⟶ 2 SmNbO4 | −26 | −6.7 |
| Ta | Ta2O5 + Sm2O3 ⟶ 2 SmTaO4 | −24 | −6.5 |